## V3O5F3 polymorphs (computed, from a machine-learned potential, ±7 meV/atom)

a) Cc, 121.1 Å³ per formula unit, energy above the lowest 18 meV/atom
   V: 4 O at 1.63–2.25 Å, 2 F at 1.89–2.03 Å
   O: 2 to 3 V at 1.63–2.25 Å
   F: 2 V at 1.89–2.03 Å

b) Cc, 123.6 Å³ per formula unit, energy above the lowest 0 meV/atom
   V: 3 to 5 O at 1.61–2.34 Å, 1 to 3 F at 1.91–2.01 Å
   O: 2 to 3 V at 1.61–2.34 Å
   F: 2 V at 1.91–2.01 Å

* * *

## V3OF11 polymorphs (±2 kcal/mol)

1) P1, 187.1 Å³ per formula unit, energy above the lowest 0.2 kcal/mol
   V: 0 to 2 O at 1.57–2.39 Å, 4 to 6 F at 1.72–1.93 Å
   O: 2 V at 1.57–2.39 Å
   F: 1 to 2 V at 1.72–1.93 Å

2) P1, 185.6 Å³ per formula unit, energy above the lowest 9.2 kcal/mol
   V: 5 to 6 F at 1.70–2.22 Å, 0 to 1 O at 1.58–2.15 Å
   O: 1 to 2 V at 1.58–2.15 Å
   F: 1 to 2 V at 1.70–2.22 Å

3) P1, 197.1 Å³ per formula unit, energy above the lowest 0.0 kcal/mol
   V: 0 to 1 O at 1.55 Å, 4 to 6 F at 1.71–2.24 Å
   O: 1 V at 1.55 Å
   F: 1 to 2 V at 1.71–2.24 Å

4) P1, 191.7 Å³ per formula unit, energy above the lowest 14.5 kcal/mol
   V: 0 to 1 O at 1.60–2.18 Å, 5 to 6 F at 1.70–2.18 Å
   O: 2 V at 1.60–2.18 Å
   F: 1 to 2 V at 1.70–2.18 Å

* * *

## V3P4O14 polymorphs (±3 kcal/mol)

a) P2_1/c, 242.4 Å³ per formula unit, energy above the lowest 0.0 kcal/mol; a = 7.137 Å, b = 7.793 Å, c = 9.330 Å, β = 110.9 °
   V: 6 O at 1.92–2.19 Å
   P: 4 O at 1.47–1.60 Å
   O: 1 to 2 P at 1.47–1.60 Å, 0 to 2 V at 1.92–2.19 Å
b) P-1, 234.6 Å³ per formula unit, energy above the lowest 32.2 kcal/mol; a = 5.172 Å, b = 6.470 Å, c = 14.845 Å, α = 90.5 °, β = 99.6 °, γ = 106.4 °
   V: 6 O at 1.84–2.42 Å
   P: 4 O at 1.46–1.66 Å
   O: 1 to 2 P at 1.46–1.66 Å, 0 to 2 V at 1.84–2.42 Å